## Crystal structures of Li2WPO4F (computed, machine-learned potential, ±6 kJ/mol)

A) P1, 99.2 Å³ per formula unit, energy above the lowest 0.0 kJ/mol
   Li: 1 to 2 F at 1.76–1.99 Å, 2 to 4 O at 1.88–2.27 Å
   P: 4 O at 1.51–1.58 Å
   W: 0 to 2 F at 2.07–2.61 Å, 3 to 4 O at 2.08–2.22 Å, 1 W at 2.26 Å
   O: 1 P at 1.51–1.58 Å, 1 to 2 Li at 1.88–2.27 Å, 0 to 1 W at 2.08–2.22 Å
   F: 3 Li at 1.76–1.99 Å, 1 W at 2.07–2.61 Å
B) P1, 99.9 Å³ per formula unit, energy above the lowest 63.3 kJ/mol
   Li: 1 to 2 F at 1.78–1.94 Å, 2 to 4 O at 1.86–2.38 Å
   P: 4 O at 1.49–1.58 Å
   W: 3 to 4 O at 2.09–2.22 Å, 1 W at 2.29 Å, 0 to 2 F at 2.10–2.35 Å
   O: 1 P at 1.49–1.58 Å, 1 to 2 Li at 1.86–2.38 Å, 0 to 1 W at 2.09–2.22 Å
   F: 2 to 3 Li at 1.78–1.94 Å, 1 W at 2.10–2.35 Å

## Crystal structures of Li2WS4 (±1.1 kcal/mol)

a) I-42m, 167.7 Å³ per formula unit, energy above the lowest 4.2 kcal/mol; a = 6.015 Å, c = 9.268 Å
   Li (0.500, 0.000, 0.500): 4 S at 2.48 Å
   W (0.000, 0.000, 0.500): 4 S at 2.20 Å
   S (0.214, 0.214, 0.367): 1 W at 2.20 Å, 2 Li at 2.48 Å
b) Pnma, 145.7 Å³ per formula unit, energy above the lowest 0.0 kcal/mol; a = 12.828 Å, b = 7.530 Å, c = 6.033 Å
   Li (0.500, 0.500, 0.500): 6 S at 2.57–2.72 Å
   Li (0.267, 0.250, 0.001): 6 S at 2.57–2.76 Å
   W (0.410, 0.750, 0.878): 4 S at 2.17–2.20 Å
   S (0.429, 0.250, 0.251): 1 W at 2.20 Å, 3 Li at 2.57 Å
   S (0.410, 0.750, 0.238): 1 W at 2.17 Å, 3 Li at 2.72–2.76 Å
   S (0.331, 0.514, 0.745): 1 W at 2.20 Å, 3 Li at 2.62–2.65 Å
c) P-42m, 182.4 Å³ per formula unit, energy above the lowest 6.8 kcal/mol; a = 5.941 Å, c = 5.168 Å
   Li (0.000, 0.500, 0.000): 4 S at 2.45 Å
   W (0.500, 0.500, 0.000): 4 S at 2.20 Å
   S (0.716, 0.716, 0.239): 1 W at 2.20 Å, 2 Li at 2.45 Å

## Crystal structures of Li2YAl (±0.6 kcal/mol)

1) Pmm2, 88.6 Å³ per formula unit, energy above the lowest 13.8 kcal/mol; a = 3.399 Å, b = 5.044 Å, c = 5.168 Å
   Li (0.000, 0.000, 0.734): 2 Li at 2.81 Å, 2 Al at 2.99 Å, 4 Y at 3.18 Å
   Li (0.500, 0.000, 0.167): 2 Li at 2.81 Å, 4 Al at 3.11 Å, 2 Y at 3.22 Å
   Y (0.500, 0.500, 0.554): 4 Al at 3.05–3.13 Å, 6 Li at 3.18–3.22 Å, 2 Y at 3.40 Å
   Al (0.000, 0.500, 0.045): 6 Li at 2.99–3.11 Å, 4 Y at 3.05–3.13 Å
2) Fm-3m, 75.0 Å³ per formula unit, energy above the lowest 0.0 kcal/mol; a = 6.694 Å
   Li (0.250, 0.250, 0.750): 4 Al at 2.90 Å, 4 Y at 2.90 Å
   Y (0.000, 0.500, 0.000): 8 Li at 2.90 Å, 6 Al at 3.35 Å, 12 Y at 4.73 Å
   Al (0.000, 0.000, 0.000): 8 Li at 2.90 Å, 6 Y at 3.35 Å

## Crystal structures of Li2ZnCl4 (±7 meV/atom)

a) Fd-3m, 134.0 Å³ per formula unit, relative energy 0 meV/atom; a = 10.235 Å; origin choice 2
   Li (0.250, 0.750, 0.000): 6 Cl at 2.52 Å
   Zn (0.375, 0.875, 0.375): 4 Cl at 2.28 Å
   Cl (0.754, 0.996, 0.496): 1 Zn at 2.28 Å, 3 Li at 2.52 Å

b) Pnma, 138.5 Å³ per formula unit, relative energy 7 meV/atom; a = 12.552 Å, b = 7.295 Å, c = 6.049 Å
   Li (0.500, 0.000, 0.000): 6 Cl at 2.50–2.58 Å
   Li (0.231, 0.750, 0.006): 6 Cl at 2.48–2.69 Å
   Zn (0.411, 0.750, 0.582): 4 Cl at 2.23–2.29 Å
   Cl (0.834, 0.995, 0.749): 1 Zn at 2.28 Å, 3 Li at 2.51–2.69 Å
   Cl (0.589, 0.250, 0.787): 1 Zn at 2.23 Å, 3 Li at 2.50–2.58 Å
   Cl (0.925, 0.250, 0.247): 1 Zn at 2.29 Å, 3 Li at 2.48–2.56 Å

## Crystal structures of Li2ZnNb4O12

a) P1, 212.8 Å³ per formula unit, relative energy 4 meV/atom; a = 7.526 Å, b = 7.557 Å, c = 11.665 Å, α = 104.9 °, β = 92.5 °, γ = 93.8 °
   Li: 6 O at 2.01–2.34 Å
   Nb: 6 O at 1.82–2.23 Å
   Zn: 6 O at 2.00–2.33 Å
   O: 2 Nb at 1.82–2.23 Å, 0 to 1 Zn at 2.00–2.33 Å, 0 to 2 Li at 2.01–2.34 Å
b) P1, 211.9 Å³ per formula unit, relative energy 0 meV/atom; a = 5.140 Å, b = 5.493 Å, c = 7.537 Å, α = 95.4 °, β = 90.0 °, γ = 90.3 °
   Li: 6 O at 1.99–2.34 Å
   Nb: 6 O at 1.80–2.21 Å
   Zn: 6 O at 1.99–2.32 Å
   O: 2 Nb at 1.80–2.21 Å, 1 Li at 1.99–2.34 Å, 0 to 1 Zn at 1.99–2.32 Å

## Crystal structures of Li2ZnSi (±0.6 kcal/mol)

1) P6_3/mmc, 62.8 Å³ per formula unit, energy above the lowest 0.0 kcal/mol
   Li: 4 Si at 2.72–2.79 Å, 4 Li at 2.73–2.78 Å, 3 Zn at 2.79 Å
   Zn: 3 Si at 2.43 Å, 6 Li at 2.79 Å
   Si: 3 Zn at 2.43 Å, 8 Li at 2.72–2.79 Å
2) P-3m1, 61.5 Å³ per formula unit, energy above the lowest 8.9 kcal/mol
   Li: 3 Si at 2.48 Å, 3 Zn at 2.74 Å, 3 Li at 2.82 Å
   Li: 1 Zn at 2.51 Å, 4 Si at 2.64–2.84 Å, 6 Li at 2.78–2.82 Å
   Zn: 4 Li at 2.51–2.74 Å, 4 Si at 2.54–2.72 Å, 3 Zn at 2.86 Å
   Si: 7 Li at 2.48–2.84 Å, 4 Zn at 2.54–2.72 Å
3) P6_3/mmc, 64.8 Å³ per formula unit, energy above the lowest 11.5 kcal/mol
   Li: 4 Zn at 2.77–2.95 Å, 3 Si at 2.77 Å, 4 Li at 2.79–2.85 Å
   Zn: 3 Si at 2.40 Å, 8 Li at 2.77–2.95 Å
   Si: 3 Zn at 2.40 Å, 6 Li at 2.77 Å